## Relaxed crystal structures (computed, from a machine-learned potential, ±0.03 eV/atom)

Ba2ZnAlF9
Space group Pnma (No. 62), 52 atoms in the conventional cell
Cell: a = 17.596 Å, b = 5.514 Å, c = 7.321 Å
Ba ×4 at 0.2838 0.2500 0.9375; neighbours 12 F at 2.59–3.24 Å
Ba ×4 at 0.9652 0.7500 0.2862; neighbours 12 F at 2.66–2.94 Å
Al ×4 at 0.3751 0.2500 0.4147; neighbours 6 F at 1.76–1.86 Å
Zn ×4 at 0.4092 0.7500 0.7339; neighbours 5 F at 1.90–2.03 Å
F ×4 at 0.2971 0.2500 0.5653; neighbours 1 Al at 1.76 Å, 3 Ba at 2.74–3.24 Å
F ×8 at 0.9243 0.0171 0.9529; neighbours 1 Al at 1.83 Å, 1 Zn at 2.03 Å, 2 Ba at 2.91–2.94 Å
F ×8 at 0.9184 0.4994 0.5765; neighbours 1 Zn at 1.97 Å, 3 Ba at 2.66–2.74 Å
F ×8 at 0.8371 0.0150 0.2255; neighbours 1 Al at 1.78 Å, 3 Ba at 2.72–2.94 Å
F ×4 at 0.0374 0.7500 0.7718; neighbours 1 Al at 1.86 Å, 2 Ba at 2.79 Å
F ×4 at 0.3010 0.7500 0.7270; neighbours 1 Zn at 1.90 Å, 3 Ba at 2.59–3.17 Å
Volume 177.6 Å³ per formula unit, formation energy -3.807 eV/atom

Cs3HoCl6
Space group Fm-3m (No. 225), 40 atoms in the conventional cell
Cell: a = 11.578 Å
Cs ×8 at 0.7500 0.7500 0.2500; neighbours 12 Cl at 4.10 Å
Cs ×4 at 0.5000 0.0000 0.0000; neighbours 6 Cl at 3.19 Å
Ho ×4 at 0.0000 0.0000 0.0000; neighbours 6 Cl at 2.60 Å
Cl ×24 at 0.7247 0.0000 0.5000; neighbours 1 Ho at 2.60 Å, 5 Cs at 3.19–4.10 Å
Volume 388.0 Å³ per formula unit, formation energy -2.445 eV/atom